Crystal structures (computed, from a machine-learned potential, ±0.05 eV/atom)

TlP
Space group P6_3mc (No. 186), 4 atoms in the conventional cell
Cell: a = 4.203 Å, c = 6.901 Å
Tl ×2 at 0.3333 0.6667 0.3747
P ×2 at 0.3333 0.6667 0.0003
Volume 52.8 Å³ per formula unit, formation energy 0.198 eV/atom
Same arrangement of atoms: InC, MgS, HgS, CdO

---

TaPO5
Space group P4/nmm (No. 129), 14 atoms in the conventional cell, origin choice 2
Cell: a = 6.422 Å, c = 3.994 Å
Ta ×2 at 0.2500 0.2500 0.2282
P ×2 at 0.7500 0.2500 0.5000
O ×8 at 0.9442 0.2500 0.2815
O ×2 at 0.7500 0.7500 0.2222
Volume 82.4 Å³ per formula unit, formation energy −2.845 eV/atom
Same arrangement of atoms: NbPO5